LiSr2Ti6N2O11 polymorphs (calculated, ±3 kcal/mol)

A) P1, 262.4 Å³ per formula unit, relative energy 23.7 kcal/mol; a = 3.898 Å, b = 7.723 Å, c = 9.039 Å, α = 94.9 °, β = 90.0 °, γ = 104.5 °
   Sr: 8 to 11 O at 2.64–3.32 Å, 0 to 3 N at 2.56–2.80 Å
   Li: 4 O at 1.86–1.97 Å
   Ti: 3 to 6 O at 1.77–2.36 Å, 0 to 3 N at 1.80–2.04 Å, 0 to 2 Ti at 2.86 Å
   N: 2 to 4 Ti at 1.80–2.04 Å, 1 to 2 Sr at 2.56–2.80 Å
   O: 2 to 4 Ti at 1.77–2.36 Å, 0 to 2 Li at 1.86–1.97 Å, 0 to 4 Sr at 2.64–3.32 Å
B) Cm, 268.5 Å³ per formula unit, relative energy 19.0 kcal/mol; a = 14.831 Å, b = 3.861 Å, c = 9.651 Å, β = 103.6 °
   Sr: 4 to 8 O at 2.53–3.37 Å, 0 to 3 N at 2.74–3.03 Å
   Li: 4 O at 1.90–1.95 Å
   Ti: 3 to 6 O at 1.73–2.35 Å, 0 to 3 N at 1.77–2.08 Å, 0 to 2 Ti at 2.87 Å
   N: 2 to 4 Ti at 1.77–2.08 Å, 1 to 2 Sr at 2.74–3.03 Å
   O: 1 to 4 Ti at 1.73–2.35 Å, 0 to 2 Sr at 2.53–3.37 Å, 0 to 2 Li at 1.90–1.95 Å
C) Cm, 265.5 Å³ per formula unit, relative energy 8.4 kcal/mol; a = 14.757 Å, b = 3.880 Å, c = 9.461 Å, β = 101.4 °
   Sr: 7 to 8 O at 2.52–3.29 Å, 0 to 3 N at 2.72–3.07 Å
   Li: 4 O at 1.85–2.02 Å
   Ti: 3 to 6 O at 1.75–2.50 Å, 0 to 3 N at 1.79–1.98 Å, 0 to 2 Ti at 2.86 Å
   N: 2 to 4 Ti at 1.79–1.98 Å, 1 to 2 Sr at 2.72–3.07 Å
   O: 2 to 4 Ti at 1.75–2.50 Å, 0 to 4 Sr at 2.52–3.29 Å, 0 to 2 Li at 1.85–2.02 Å
D) Cm, 261.7 Å³ per formula unit, relative energy 0.0 kcal/mol; a = 14.801 Å, b = 3.862 Å, c = 9.232 Å, β = 97.3 °
   Sr: 8 to 10 O at 2.48–3.37 Å, 0 to 3 N at 2.79–3.19 Å
   Li: 4 O at 1.96–2.02 Å, 1 N at 2.01 Å
   Ti: 3 to 6 O at 1.78–2.30 Å, 0 to 3 N at 1.84–2.01 Å
   N: 2 to 4 Ti at 1.84–2.01 Å, 1 to 2 Sr at 2.79–3.19 Å, 0 to 1 Li at 2.01 Å
   O: 2 to 4 Ti at 1.78–2.30 Å, 0 to 4 Sr at 2.48–3.37 Å, 0 to 2 Li at 1.96–2.02 Å

* * *

LiSr3 polymorphs (±3 kJ/mol)

A) Immm, 187.8 Å³ per formula unit, relative energy 0.0 kJ/mol
   Sr: 2 Li at 3.57 Å, 10 Sr at 4.05–4.38 Å
   Sr: 4 Li at 3.96 Å, 10 Sr at 4.28–4.38 Å
   Li: 8 Sr at 3.57–3.96 Å
B) P6_3/m, 188.1 Å³ per formula unit, relative energy 8.5 kJ/mol
   Sr: 3 Li at 3.48–3.93 Å, 10 Sr at 4.08–4.71 Å
   Li: 9 Sr at 3.48–3.93 Å

* * *

LiSr4Cu3Mn2S4O4 polymorphs (±7 meV/atom)

1) P1, 310.2 Å³ per formula unit, energy above the lowest 93 meV/atom
   Sr: 2 to 3 O at 2.41–2.82 Å, 3 to 5 S at 3.02–3.78 Å
   Li: 2 O at 1.80–1.84 Å, 1 S at 2.32 Å
   Mn: 3 O at 1.96–2.09 Å, 1 S at 2.41–2.60 Å
   Cu: 3 to 4 S at 2.24–2.51 Å
   S: 2 to 3 Cu at 2.24–2.51 Å, 0 to 1 Mn at 2.41–2.60 Å, 4 to 5 Sr at 3.02–3.78 Å, 0 to 1 Li at 2.32 Å
   O: 1 to 2 Mn at 1.96–2.09 Å, 2 to 3 Sr at 2.41–2.82 Å, 0 to 1 Li at 1.80–1.84 Å
2) C222, 287.3 Å³ per formula unit, energy above the lowest 0 meV/atom
   Sr: 4 O at 2.58–2.61 Å, 4 S at 3.19–3.20 Å
   Li: 4 S at 2.43 Å
   Mn: 4 O at 2.03 Å, 2 S at 3.01 Å
   Cu: 4 S at 2.44 Å
   S: 1 Li at 2.43 Å, 3 Cu at 2.44 Å, 1 Mn at 3.01 Å, 4 Sr at 3.19–3.20 Å
   O: 2 Mn at 2.03 Å, 4 Sr at 2.58–2.61 Å
3) C2, 290.3 Å³ per formula unit, energy above the lowest 109 meV/atom
   Sr: 4 O at 2.41–2.94 Å, 4 to 5 S at 3.05–3.78 Å
   Li: 1 O at 1.76 Å, 2 S at 2.29 Å
   Mn: 4 O at 2.01–2.17 Å, 2 S at 2.67–3.17 Å
   Cu: 4 S at 2.39–2.49 Å
   S: 0 to 1 Li at 2.29 Å, 3 Cu at 2.39–2.49 Å, 4 to 5 Sr at 3.05–3.78 Å, 1 Mn at 2.67–3.17 Å
   O: 0 to 1 Li at 1.76 Å, 2 Mn at 2.01–2.17 Å, 4 Sr at 2.41–2.94 Å
4) P1, 295.1 Å³ per formula unit, energy above the lowest 95 meV/atom
   Sr: 3 to 4 O at 2.43–3.25 Å, 4 to 5 S at 2.91–3.83 Å
   Li: 2 O at 1.82 Å, 1 S at 2.29 Å
   Mn: 3 to 4 O at 1.97–2.25 Å, 1 to 2 S at 2.45–2.87 Å
   Cu: 4 S at 2.30–2.57 Å
   S: 0 to 1 Li at 2.29 Å, 3 Cu at 2.30–2.57 Å, 4 to 5 Sr at 2.91–3.83 Å, 0 to 1 Mn at 2.45–2.87 Å
   O: 0 to 1 Li at 1.82 Å, 1 to 2 Mn at 1.97–2.25 Å, 3 to 4 Sr at 2.43–3.25 Å